Crystal structures (computed, ±5 kJ/mol per atom)

Sr2MgHg
Space group Imm2 (No. 44), 8 atoms in the conventional cell
Cell: a = 4.403 Å, b = 9.828 Å, c = 6.739 Å
Sr ×4 at 0.5000 0.3010 0.1861; neighbours 3 Hg at 3.37–3.43 Å, 4 Mg at 3.69–3.96 Å, 7 Sr at 3.91–4.40 Å
Mg ×2 at 0.5000 0.5000 0.6969; neighbours 2 Hg at 2.84 Å, 8 Sr at 3.69–3.96 Å
Hg ×2 at 0.0000 0.5000 0.4296; neighbours 2 Mg at 2.84 Å, 6 Sr at 3.37–3.43 Å
Volume 145.8 Å³ per formula unit, formation energy -97 kJ/mol

ZnCoF4
Space group P1 (No. 1), 12 atoms in the conventional cell
Cell: a = 4.969 Å, b = 5.365 Å, c = 5.898 Å, α = 68.42 °, β = 68.43 °, γ = 88.92 °
Zn ×1 at 0.2476 0.7018 0.0092; neighbours 6 F at 1.97–2.17 Å
Zn ×1 at 0.7591 0.3168 0.9793; neighbours 6 F at 1.91–2.18 Å
Co ×1 at 0.4616 0.4270 0.5030; neighbours 6 F at 1.94–2.18 Å
Co ×1 at 0.0022 0.9868 0.5029; neighbours 6 F at 1.95–2.16 Å
F ×1 at 0.2796 0.7664 0.3065; neighbours 1 Zn at 1.97 Å, 2 Co at 2.10–2.15 Å
F ×1 at 0.1770 0.4860 0.8005; neighbours 1 Co at 1.94 Å, 2 Zn at 2.00–2.09 Å
F ×1 at 0.7199 0.2189 0.6981; neighbours 1 Zn at 1.99 Å, 2 Co at 2.07–2.16 Å
F ×1 at 0.2096 0.0251 0.7284; neighbours 1 Zn at 1.97 Å, 2 Co at 2.02–2.18 Å
F ×1 at 0.8264 0.5467 0.1958; neighbours 1 Co at 1.94 Å, 2 Zn at 2.00–2.18 Å
F ×1 at 0.3353 0.3125 0.2404; neighbours 2 Zn at 2.10–2.17 Å, 2 Co at 2.10–2.14 Å
F ×1 at 0.8127 0.0239 0.2576; neighbours 1 Zn at 1.91 Å, 1 Co at 1.95 Å
F ×1 at 0.6691 0.6881 0.7783; neighbours 1 Co at 2.04 Å, 2 Zn at 2.05 Å
Volume 67.4 Å³ per formula unit, formation energy -1403 kJ/mol

Mg4Si3
Space group P1 (No. 1), 14 atoms in the conventional cell
Cell: a = 6.082 Å, b = 6.645 Å, c = 7.500 Å, α = 105.22 °, β = 100.42 °, γ = 101.04 °
Mg ×1 at 0.2401 0.6794 0.7614; neighbours 4 Si at 2.75–2.92 Å, 8 Mg at 3.05–3.52 Å
Mg ×1 at 0.7672 0.7282 0.8198; neighbours 4 Si at 2.65–2.83 Å, 8 Mg at 3.05–3.51 Å
Mg ×1 at 0.4051 0.6898 0.3839; neighbours 5 Si at 2.69–3.08 Å, 5 Mg at 3.18–3.51 Å
Mg ×1 at 0.6320 0.0404 0.1546; neighbours 5 Si at 2.74–3.04 Å, 6 Mg at 3.15–3.47 Å
Mg ×1 at 0.4303 0.3655 0.9400; neighbours 3 Si at 2.66–2.74 Å, 8 Mg at 3.03–3.51 Å
Mg ×1 at 0.9306 0.3519 0.9717; neighbours 4 Si at 2.71–2.84 Å, 6 Mg at 3.03–3.47 Å
Mg ×1 at 0.5039 0.2924 0.5329; neighbours 4 Si at 2.69–2.78 Å, 5 Mg at 3.05–3.52 Å
Mg ×1 at 0.9772 0.0174 0.5906; neighbours 4 Si at 2.63–3.11 Å, 4 Mg at 3.14–3.40 Å
Si ×1 at 0.7789 0.6838 0.1863; neighbours 2 Si at 2.40 Å, 6 Mg at 2.68–3.11 Å
Si ×1 at 0.8498 0.5840 0.4732; neighbours 2 Si at 2.36–2.40 Å, 5 Mg at 2.69–2.93 Å
Si ×1 at 0.1427 0.8003 0.1137; neighbours 2 Si at 2.41 Å, 5 Mg at 2.69–3.01 Å
Si ×1 at 0.5626 0.0216 0.7384; neighbours 8 Mg at 2.65–3.04 Å
Si ×1 at 0.0500 0.3114 0.4170; neighbours 2 Si at 2.36–2.39 Å, 5 Mg at 2.63–3.08 Å
Si ×1 at 0.2297 0.1841 0.1665; neighbours 2 Si at 2.39–2.41 Å, 4 Mg at 2.66–2.80 Å
Volume 139.2 Å³ per formula unit, formation energy 33 kJ/mol